Crystal structures (computed, machine-learned potential, ±1.5 kcal/mol per atom)

### NbO2F
Space group P1 (No. 1), 8 atoms in the conventional cell
Cell: a = 4.003 Å, b = 5.503 Å, c = 5.532 Å, α = 92.04 °, β = 90.04 °, γ = 90.48 °
Nb ×1 at 0.0168 0.4877 0.5313; neighbours 3 O at 1.79–2.00 Å, 3 F at 2.00–2.15 Å
Nb ×1 at 0.9428 0.0140 0.0103; neighbours 5 O at 1.77–2.24 Å, 1 F at 2.03 Å
O ×1 at 0.5020 0.9940 0.9999; neighbours 2 Nb at 1.77–2.24 Å
O ×1 at 0.0013 0.2488 0.7417; neighbours 2 Nb at 1.79–2.02 Å
O ×1 at 0.0058 0.2591 0.2432; neighbours 2 Nb at 1.85–2.00 Å
O ×1 at 0.0114 0.7484 0.7390; neighbours 2 Nb at 1.81–2.08 Å
F ×1 at 0.5136 0.5042 0.4878; neighbours 2 Nb at 2.00–2.03 Å
F ×1 at 0.0062 0.7439 0.2466; neighbours 2 Nb at 2.03–2.15 Å
Volume 60.9 Å³ per formula unit, formation energy -269 kcal/mol

---

### DyTiClO3
Space group C2/m (No. 12), 24 atoms in the conventional cell
Cell: a = 9.685 Å, b = 3.889 Å, c = 9.802 Å, β = 106.77 °
Dy ×4 at 0.2199 0.0000 0.7026; neighbours 4 O at 2.16–2.48 Å, 4 Cl at 2.82–3.08 Å
Ti ×4 at 0.3804 0.0000 0.0685; neighbours 6 O at 1.83–2.09 Å
Cl ×4 at 0.3876 0.5000 0.5969; neighbours 4 Dy at 2.82–3.08 Å
O ×4 at 0.3323 0.5000 0.0642; neighbours 3 Ti at 2.00–2.09 Å, 1 Dy at 2.48 Å
O ×4 at 0.4218 0.0000 0.8759; neighbours 2 Ti at 1.83–2.04 Å, 1 Dy at 2.19 Å
O ×4 at 0.8498 0.5000 0.2481; neighbours 1 Ti at 1.87 Å, 2 Dy at 2.16 Å
Volume 88.4 Å³ per formula unit, formation energy -470 kcal/mol

---

### PbMnO3
Space group Pm-3m (No. 221), 5 atoms in the conventional cell
Cell: a = 3.820 Å
Mn ×1 at 0.5000 0.5000 0.5000; neighbours 6 O at 1.91 Å
Pb ×1 at 0.0000 0.0000 0.0000; neighbours 12 O at 2.70 Å
O ×3 at 0.0000 0.5000 0.5000; neighbours 2 Mn at 1.91 Å, 4 Pb at 2.70 Å
Volume 55.7 Å³ per formula unit, formation energy -172 kcal/mol
Same arrangement of atoms: SrDyO3, NdCrO3, SrCuO3, NaTiF3

---

### K2Na3SiP3
Space group Pnma (No. 62), 36 atoms in the conventional cell
Cell: a = 14.496 Å, b = 4.713 Å, c = 13.128 Å
K ×4 at 0.3026 0.2500 0.4421; neighbours 5 P at 3.22–3.31 Å, 2 Si at 3.35 Å, 5 Na at 3.51–3.93 Å, 5 K at 3.75–4.71 Å
K ×4 at 0.5098 0.2500 0.6393; neighbours 5 P at 3.31–3.82 Å, 5 Na at 3.63–3.94 Å, 7 K at 3.75–4.71 Å
Na ×4 at 0.5584 0.2500 0.9284; neighbours 5 P at 2.91–3.21 Å, 2 Si at 3.16 Å, 6 Na at 3.32–3.59 Å, 2 K at 3.86–3.93 Å
Na ×4 at 0.0864 0.2500 0.3208; neighbours 4 P at 2.90–2.93 Å, 5 Na at 3.32–3.46 Å, 3 K at 3.51–3.63 Å
Na ×4 at 0.2566 0.2500 0.7355; neighbours 5 P at 2.99–3.20 Å, 2 Si at 3.16 Å, 3 Na at 3.46–3.59 Å, 5 K at 3.69–3.94 Å
Si ×4 at 0.2968 0.2500 0.0862; neighbours 3 P at 2.17–2.18 Å, 4 Na at 3.16 Å, 2 K at 3.35 Å
P ×4 at 0.1481 0.2500 0.1081; neighbours 1 Si at 2.18 Å, 3 Na at 2.93–3.20 Å, 5 K at 3.29–3.82 Å
P ×4 at 0.3576 0.2500 0.9341; neighbours 1 Si at 2.18 Å, 6 Na at 2.90–3.21 Å, 2 K at 3.31 Å
P ×4 at 0.3888 0.2500 0.2163; neighbours 1 Si at 2.17 Å, 5 Na at 2.91–3.17 Å, 3 K at 3.22–3.36 Å
Volume 224.2 Å³ per formula unit, formation energy -108 kcal/mol

---

### Sr2InBiO6
Space group Pn-3 (No. 201), 40 atoms in the conventional cell, origin choice 2
Cell: a = 8.240 Å
Sr ×2 at 0.2500 0.2500 0.2500; neighbours 12 O at 2.91 Å
Sr ×6 at 0.7500 0.7500 0.2500; neighbours 12 O at 2.51–3.32 Å
In ×4 at 0.0000 0.0000 0.0000; neighbours 6 O at 2.13 Å
Bi ×4 at 0.5000 0.5000 0.5000; neighbours 6 O at 2.07 Å
O ×24 at 0.9681 0.0378 0.2540; neighbours 1 Bi at 2.07 Å, 1 In at 2.13 Å, 4 Sr at 2.51–3.32 Å
Volume 139.9 Å³ per formula unit, formation energy -502 kcal/mol
Same arrangement of atoms: Sr2TbHfO6, Ba2LaNbO6, Ba2CePrO6, Sr2DyNbO6

---

### Ba7SrCu8O20
Space group P1 (No. 1), 144 atoms in the conventional cell
Cell: a = 10.776 Å, b = 10.899 Å, c = 19.215 Å, α = 106.40 °, β = 106.16 °, γ = 90.02 °
Ba: neighbours 9 to 10 O at 2.63–3.62 Å
Sr: neighbours 9 O at 2.50–2.85 Å
Cu: neighbours 4 to 5 O at 1.79–2.46 Å
O: neighbours 1 to 2 Cu at 1.79–2.46 Å, 0 to 3 Sr at 2.50–2.85 Å, 1 to 4 Ba at 2.63–3.62 Å
Volume 517.9 Å³ per formula unit, formation energy -1361 kcal/mol

---

### DyPa3
Space group Pm-3m (No. 221), 4 atoms in the conventional cell
Cell: a = 4.702 Å
Dy ×1 at 0.0000 0.0000 0.0000; neighbours 12 Pa at 3.33 Å, 6 Dy at 4.70 Å
Pa ×3 at 0.0000 0.5000 0.5000; neighbours 14 Pa at 3.33–4.70 Å, 4 Dy at 3.33 Å
Volume 104.0 Å³ per formula unit, formation energy 10 kcal/mol

---

### YbCr2Si2
Space group I4/mmm (No. 139), 10 atoms in the conventional cell
Cell: a = 3.839 Å, c = 10.696 Å
Yb ×2 at 0.5000 0.5000 0.5000; neighbours 8 Si at 2.97 Å, 8 Cr at 3.29 Å, 4 Yb at 3.84 Å
Cr ×4 at 0.0000 0.5000 0.2500; neighbours 4 Si at 2.42 Å, 4 Cr at 2.71 Å, 4 Yb at 3.29 Å
Si ×4 at 0.0000 0.0000 0.3881; neighbours 1 Si at 2.39 Å, 4 Cr at 2.42 Å, 4 Yb at 2.97 Å
Volume 78.8 Å³ per formula unit, formation energy -40 kcal/mol
Same arrangement of atoms: YFe2Ge2, CeAl2Ga2, TmFe2Ge2, ThCr2Si2